Relaxed crystal structures (computed, machine-learned potential, ±1.2 kcal/mol per atom)

Fe10O11F9
Space group P1 (No. 1), 30 atoms in the conventional cell
Cell: a = 4.593 Å, b = 4.598 Å, c = 15.073 Å, α = 89.61 °, β = 89.60 °, γ = 88.93 °
Fe ×1 at 0.9787 0.0404 0.9994
Fe ×1 at 0.0123 0.9947 0.8002
Fe ×1 at 0.9840 0.0438 0.6012
Fe ×1 at 0.0446 0.9929 0.4009
Fe ×1 at 0.0495 0.9980 0.1993
Fe ×1 at 0.5494 0.5265 0.8939
Fe ×1 at 0.4749 0.4762 0.5022
Fe ×1 at 0.4872 0.4629 0.7063
Fe ×1 at 0.4613 0.4995 0.2999
Fe ×1 at 0.4765 0.4793 0.0975
O ×1 at 0.1823 0.1815 0.7040
O ×1 at 0.1875 0.1894 0.5010
O ×1 at 0.2005 0.1853 0.3000
O ×1 at 0.1926 0.1939 0.0980
O ×1 at 0.3015 0.7086 0.8002
O ×1 at 0.3105 0.6817 0.4020
O ×1 at 0.3130 0.6844 0.1976
O ×1 at 0.6943 0.3311 0.9993
O ×1 at 0.7165 0.2950 0.8002
O ×1 at 0.6747 0.3107 0.6009
O ×1 at 0.8291 0.8299 0.8974
F ×1 at 0.2147 0.2228 0.9024
F ×1 at 0.3015 0.7202 0.9985
F ×1 at 0.2748 0.6958 0.6015
F ×1 at 0.7006 0.2841 0.3991
F ×1 at 0.7031 0.2868 0.2005
F ×1 at 0.7922 0.7970 0.5000
F ×1 at 0.7864 0.7969 0.6965
F ×1 at 0.7984 0.8043 0.1003
F ×1 at 0.8075 0.7864 0.2999
Volume 318.3 Å³ per formula unit, formation energy -1386 kcal/mol

Pm2ZnGa
Space group Fm-3m (No. 225), 16 atoms in the conventional cell
Cell: a = 7.223 Å
Pm ×8 at 0.7500 0.2500 0.7500
Zn ×4 at 0.0000 0.0000 0.5000
Ga ×4 at 0.0000 0.0000 0.0000
Volume 94.2 Å³ per formula unit, formation energy -49 kcal/mol
Same arrangement of atoms: LiY2Tl, Tm2CdIn, Ba2HgIn, LiHo2Ir

Sr2PtCu
Space group Fm-3m (No. 225), 16 atoms in the conventional cell
Cell: a = 7.364 Å
Sr ×8 at 0.7500 0.2500 0.2500
Cu ×4 at 0.0000 0.0000 0.0000
Pt ×4 at 0.5000 0.0000 0.0000
Volume 99.8 Å³ per formula unit, formation energy -29 kcal/mol
Same arrangement of atoms: Pm2RuGa, Sc2PdAl, Ba2AgTl, Ba2ZnGa

Np3Se4
Space group I-43d (No. 220), 28 atoms in the conventional cell
Cell: a = 8.733 Å
Np ×12 at 0.5000 0.2500 0.6250
Se ×16 at 0.3254 0.3254 0.3254
Volume 166.5 Å³ per formula unit, formation energy -287 kcal/mol
Same arrangement of atoms: Pr3Se4, Nd3S4, La3Se4, Ce3Se4

BaCaLaBiO6
Space group F-43m (No. 216), 40 atoms in the conventional cell
Cell: a = 8.446 Å
Ba ×4 at 0.2500 0.7500 0.7500
Ca ×4 at 0.5000 0.0000 0.0000
La ×4 at 0.7500 0.7500 0.7500
Bi ×4 at 0.5000 0.0000 0.5000
O ×24 at 0.5000 0.7416 0.0000
Volume 150.6 Å³ per formula unit, formation energy -576 kcal/mol
Same arrangement of atoms: NaLaDyMnO6, BaEuCrSnO6, KTbEuSbO6, BaCaEuNbO6

MgCu2W2O8
Space group P1 (No. 1), 13 atoms in the conventional cell
Cell: a = 5.071 Å, b = 6.168 Å, c = 6.263 Å, α = 82.54 °, β = 66.88 °, γ = 88.43 °
Mg ×1 at 0.7519 0.6174 0.0044
Cu ×1 at 0.2329 0.6532 0.4820
Cu ×1 at 0.7527 0.3559 0.5268
W ×1 at 0.7292 0.1427 0.0517
W ×1 at 0.2824 0.8645 0.9444
O ×1 at 0.7624 0.3339 0.2331
O ×1 at 0.7268 0.3665 0.8253
O ×1 at 0.1839 0.6789 0.7848
O ×1 at 0.3134 0.6480 0.1707
O ×1 at 0.8418 0.8633 0.1621
O ×1 at 0.6674 0.9082 0.8000
O ×1 at 0.1506 0.1235 0.8390
O ×1 at 0.3546 0.0692 0.1759
Volume 178.6 Å³ per formula unit, formation energy -565 kcal/mol

Li2NiSiO4
Space group Pnma (No. 62), 32 atoms in the conventional cell
Cell: a = 10.520 Å, b = 6.258 Å, c = 4.843 Å
Li ×8 at 0.0881 0.4992 0.6881
Si ×4 at 0.6673 0.2500 0.3244
Ni ×4 at 0.8417 0.2500 0.8104
O ×8 at 0.5942 0.4643 0.2180
O ×4 at 0.6678 0.2500 0.6615
O ×4 at 0.3148 0.2500 0.2840
Volume 79.7 Å³ per formula unit, formation energy -448 kcal/mol

Sr8Ga7
Space group P2_13 (No. 198), 60 atoms in the conventional cell
Cell: a = 12.415 Å
Sr ×4 at 0.1846 0.1846 0.1846
Sr ×4 at 0.8126 0.8126 0.8126
Sr ×12 at 0.5226 0.7054 0.9366
Sr ×12 at 0.8018 0.5587 0.0053
Ga ×4 at 0.4337 0.4337 0.4337
Ga ×12 at 0.7533 0.6859 0.5784
Ga ×12 at 0.7523 0.1919 0.5744
Volume 478.4 Å³ per formula unit, formation energy -148 kcal/mol
Same arrangement of atoms: Sr8Al7, Ba8Ga7

Relaxed crystal structure (±0.05 eV per atom)

H4Ge7O22
Space group P1 (No. 1), 33 atoms in the conventional cell
Cell: a = 7.541 Å, b = 7.805 Å, c = 7.826 Å, α = 90.12 °, β = 90.22 °, γ = 90.15 °
Ge ×1 at 0.8409 0.1365 0.1671
Ge ×1 at 0.1383 0.1671 0.8408
Ge ×1 at 0.1384 0.8113 0.1360
Ge ×1 at 0.8397 0.8409 0.8088
Ge ×1 at 0.0270 0.9889 0.4884
Ge ×1 at 0.9521 0.4891 0.9880
Ge ×1 at 0.4896 0.9893 0.9881
H ×1 at 0.1712 0.1953 0.1583
H ×1 at 0.8094 0.1599 0.7841
H ×1 at 0.8084 0.8187 0.1926
H ×1 at 0.1695 0.7837 0.8189
O ×1 at 0.0892 0.1297 0.0886
O ×1 at 0.8912 0.0881 0.8476
O ×1 at 0.8905 0.8899 0.1290
O ×1 at 0.0876 0.8485 0.8891
O ×1 at 0.8948 0.1401 0.3843
O ×1 at 0.8155 0.3483 0.0962
O ×1 at 0.6164 0.0772 0.1518
O ×1 at 0.1645 0.0982 0.6286
O ×1 at 0.0856 0.3849 0.8387
O ×1 at 0.3625 0.1525 0.9010
O ×1 at 0.1645 0.8809 0.3484
O ×1 at 0.0858 0.5932 0.1389
O ×1 at 0.3621 0.8269 0.0762
O ×1 at 0.8931 0.8385 0.5917
O ×1 at 0.8142 0.6286 0.8791
O ×1 at 0.6160 0.9013 0.8252
O ×1 at 0.2621 0.5496 0.5432
O ×1 at 0.5333 0.5456 0.2746
O ×1 at 0.5404 0.2543 0.5453
O ×1 at 0.6410 0.3180 0.6476
O ×1 at 0.6461 0.6427 0.3264
O ×1 at 0.3260 0.6491 0.6444
Volume 460.6 Å³ per formula unit, formation energy -44.28 eV per formula unit